Relaxed crystal structures (computed, machine-learned potential, ±5 kJ/mol per atom)

### MgYb5
Space group P-62m (No. 189), 6 atoms in the conventional cell
Cell: a = 6.442 Å, c = 6.033 Å
Yb ×2 at 0.6667 0.3333 0.5000; neighbours 9 Yb at 3.72 Å, 3 Mg at 3.72 Å
Yb ×3 at 0.3236 0.0000 0.0000; neighbours 10 Yb at 3.61–3.77 Å, 2 Mg at 3.67 Å
Mg ×1 at 0.0000 0.0000 0.5000; neighbours 12 Yb at 3.67–3.72 Å
Volume 216.8 Å³ per formula unit, formation energy 6 kJ/mol
Same arrangement of atoms: MgEu5, MgSn5, MgAu5, MgY5

---

### Mg2Yb
Space group Fd-3m (No. 227), 24 atoms in the conventional cell, origin choice 2
Cell: a = 8.744 Å
Yb ×8 at 0.1250 0.6250 0.1250; neighbours 12 Mg at 3.62 Å, 4 Yb at 3.79 Å
Mg ×16 at 0.7500 0.5000 0.2500; neighbours 6 Mg at 3.09 Å, 6 Yb at 3.62 Å
Volume 83.6 Å³ per formula unit, formation energy -31 kJ/mol
Same arrangement of atoms: YbAl2, LaCo2, LaOs2, NpMn2

---

### MgYb5
Space group R32 (No. 155), 18 atoms in the conventional cell
Cell: a = 6.437 Å, c = 18.147 Å
Yb ×9 at 0.3260 0.3333 0.8333; neighbours 10 Yb at 3.68–3.80 Å, 2 Mg at 3.69 Å
Yb ×6 at 0.6667 0.3333 0.6682; neighbours 9 Yb at 3.71 Å, 3 Mg at 3.72 Å
Mg ×3 at 0.3333 0.6667 0.6667; neighbours 12 Yb at 3.69–3.72 Å
Volume 217.1 Å³ per formula unit, formation energy 9 kJ/mol
Same arrangement of atoms: MgCu5, MgEr5, Au5Sn, MgDy5

---

### Mg3Yb
Space group P6_3/mmc (No. 194), 8 atoms in the conventional cell
Cell: a = 6.784 Å, c = 5.297 Å
Yb ×2 at 0.3333 0.6667 0.7500; neighbours 12 Mg at 3.34–3.39 Å
Mg ×6 at 0.3208 0.1604 0.7500; neighbours 8 Mg at 3.25–3.52 Å, 4 Yb at 3.34–3.39 Å
Volume 105.6 Å³ per formula unit, formation energy -14 kJ/mol
Same arrangement of atoms: ReAg3, Sc3Hg, La3Eu, Rh3In

---

### MgYb3
Space group I4/mmm (No. 139), 8 atoms in the conventional cell
Cell: a = 5.230 Å, c = 10.124 Å
Yb ×2 at 0.5000 0.5000 0.0000; neighbours 8 Yb at 3.64 Å, 4 Mg at 3.70 Å
Yb ×4 at 0.5000 0.0000 0.7500; neighbours 4 Mg at 3.64 Å, 8 Yb at 3.64–3.70 Å
Mg ×2 at 0.0000 0.0000 0.0000; neighbours 12 Yb at 3.64–3.70 Å
Volume 138.4 Å³ per formula unit, formation energy 5 kJ/mol
Same arrangement of atoms: LiRh3, IrRh3, Pd3Tl, Na3Mo

---

### MgYb3
Space group Fm-3m (No. 225), 16 atoms in the conventional cell
Cell: a = 8.177 Å
Yb ×8 at 0.7500 0.7500 0.7500; neighbours 4 Mg at 3.54 Å, 10 Yb at 3.54–4.09 Å
Yb ×4 at 0.0000 0.0000 0.0000; neighbours 8 Yb at 3.54 Å, 6 Mg at 4.09 Å
Mg ×4 at 0.0000 0.0000 0.5000; neighbours 14 Yb at 3.54–4.09 Å
Volume 136.7 Å³ per formula unit, formation energy 3 kJ/mol
Same arrangement of atoms: Ti3In, Na3Pt, Nb3Cu, Tm3V

---

### MgZn
Space group Pmmn (No. 59), 4 atoms in the conventional cell, origin choice 2
Cell: a = 3.058 Å, b = 4.862 Å, c = 4.918 Å
Mg ×2 at 0.7500 0.7500 0.1014; neighbours 6 Zn at 2.85–2.92 Å, 6 Mg at 3.04–3.06 Å
Zn ×2 at 0.2500 0.7500 0.5952; neighbours 6 Mg at 2.85–2.92 Å, 4 Zn at 3.02 Å
Volume 36.6 Å³ per formula unit, formation energy 3 kJ/mol

---

### MgZn2
Space group Cmcm (No. 63), 12 atoms in the conventional cell
Cell: a = 2.948 Å, b = 14.461 Å, c = 4.801 Å
Mg ×4 at 0.0000 0.7156 0.2500; neighbours 6 Zn at 2.84–2.92 Å, 6 Mg at 2.95–2.99 Å
Zn ×4 at 0.5000 0.8900 0.2500; neighbours 8 Zn at 2.72–2.96 Å, 4 Mg at 2.85–2.92 Å
Zn ×4 at 0.5000 0.5478 0.2500; neighbours 10 Zn at 2.72–2.96 Å, 2 Mg at 2.84 Å
Volume 51.2 Å³ per formula unit, formation energy 10 kJ/mol